Na3CuCPO7 polymorphs (calculated, from a machine-learned potential, ±8 kJ/mol)

A) P2_1/m, 146.8 Å³ per formula unit, energy above the lowest 25.3 kJ/mol; a = 5.271 Å, b = 6.276 Å, c = 8.876 Å, β = 91.3 °
   Na: 5 to 6 O at 2.22–2.63 Å
   Cu: 5 O at 1.95–2.29 Å
   P: 4 O at 1.51–1.55 Å
   C: 3 O at 1.28 Å
   O: 0 to 1 C at 1.28 Å, 2 to 3 Na at 2.22–2.63 Å, 0 to 1 Cu at 1.95–2.29 Å, 0 to 1 P at 1.51–1.55 Å

B) P2_1/m, 147.0 Å³ per formula unit, energy above the lowest 0.0 kJ/mol; a = 5.115 Å, b = 6.415 Å, c = 8.963 Å, β = 91.2 °
   Na: 6 to 7 O at 2.23–2.76 Å
   Cu: 5 O at 1.94–2.22 Å
   P: 4 O at 1.51–1.55 Å
   C: 3 O at 1.27–1.30 Å
   O: 0 to 1 C at 1.27–1.30 Å, 0 to 1 Cu at 1.94–2.22 Å, 2 to 4 Na at 2.23–2.76 Å, 0 to 1 P at 1.51–1.55 Å